Relaxed crystal structures (calculated, ±0.05 eV/atom)

CuAsS
Space group Pnma (No. 62), 12 atoms in the conventional cell
Cell: a = 11.327 Å, b = 3.740 Å, c = 5.430 Å
Cu ×4 at 0.8267 0.2500 0.4363
As ×4 at 0.5137 0.7500 0.6492
S ×4 at 0.3334 0.7500 0.8197
Volume 57.5 Å³ per formula unit, formation energy -0.263 eV/atom

Cu12Sb3AsS16
Space group Amm2 (No. 38), 64 atoms in the conventional cell
Cell: a = 15.100 Å, b = 7.548 Å, c = 10.627 Å
Cu ×2 at 0.0000 0.0000 0.0010
Cu ×4 at 0.7443 0.0000 0.4995
Cu ×2 at 0.5000 0.0000 0.9999
Cu ×8 at 0.8738 0.2490 0.2502
Cu ×8 at 0.6208 0.7519 0.2497
Sb ×4 at 0.2507 0.0000 0.0004
Sb ×2 at 0.0000 0.0000 0.5009
As ×2 at 0.5000 0.0000 0.4980
S ×4 at 0.6222 0.0000 0.8699
S ×4 at 0.3816 0.0000 0.3742
S ×4 at 0.1225 0.0000 0.8715
S ×4 at 0.8704 0.0000 0.3732
S ×8 at 0.2522 0.7548 0.6308
S ×4 at 0.0000 0.2556 0.6311
S ×4 at 0.5000 0.2405 0.6188
Volume 605.6 Å³ per formula unit, formation energy -0.333 eV/atom

Cu13SnVAs2S16
Space group Cc (No. 9), 132 atoms in the conventional cell
Cell: a = 14.965 Å, b = 14.968 Å, c = 10.620 Å, β = 90.01 °
V ×4 at 0.2499 0.7505 0.5001
Cu ×4 at 0.7535 0.0010 0.2497
Cu ×4 at 0.4968 0.7493 0.7528
Cu ×4 at 0.2507 0.9983 0.2516
Cu ×4 at 0.4993 0.2522 0.7456
Cu ×4 at 0.8782 0.1216 0.4991
Cu ×4 at 0.6211 0.1230 0.5015
Cu ×4 at 0.2496 0.7514 0.2450
Cu ×4 at 0.3766 0.8789 0.4990
Cu ×4 at 0.2522 0.7506 0.7550
Cu ×4 at 0.6217 0.3782 0.5011
Cu ×4 at 0.3783 0.6250 0.0012
Cu ×4 at 0.4975 0.0009 0.2506
Cu ×4 at 0.1248 0.1221 0.4993
Sn ×4 at 0.6250 0.8745 0.4997
As ×4 at 0.0008 0.0003 0.2501
As ×4 at 0.3743 0.8751 0.9996
S ×4 at 0.7565 0.8771 0.3734
S ×4 at 0.6258 0.9981 0.1341
S ×4 at 0.8802 0.0030 0.1301
S ×4 at 0.6206 0.7440 0.6288
S ×4 at 0.4932 0.8742 0.8755
S ×4 at 0.4996 0.6204 0.8691
S ×4 at 0.2533 0.1215 0.3794
S ×4 at 0.3727 0.9944 0.1225
S ×4 at 0.1229 0.9996 0.1331
S ×4 at 0.3761 0.2464 0.6180
S ×4 at 0.4966 0.1277 0.8672
S ×4 at 0.5028 0.3778 0.8677
S ×4 at 0.7491 0.1299 0.3795
S ×4 at 0.3716 0.7509 0.6180
S ×4 at 0.2488 0.8713 0.3808
S ×4 at 0.6301 0.2510 0.6219
Volume 594.7 Å³ per formula unit, formation energy -0.441 eV/atom

Cu13VAs3S16
Space group P-43n (No. 218), 66 atoms in the conventional cell
Cell: a = 10.557 Å
V ×2 at 0.5000 0.5000 0.5000
Cu ×12 at 0.5000 0.5000 0.2424
Cu ×8 at 0.2510 0.7490 0.2510
Cu ×6 at 0.0000 0.5000 0.2500
As ×6 at 0.5000 0.0000 0.2500
S ×8 at 0.3789 0.6211 0.3789
S ×24 at 0.3793 0.8747 0.1306
Volume 588.3 Å³ per formula unit, formation energy -0.385 eV/atom

Zn3Cu6As4S12
Space group P1 (No. 1), 25 atoms in the conventional cell
Cell: a = 8.287 Å, b = 8.344 Å, c = 8.367 Å, α = 107.47 °, β = 107.53 °, γ = 107.09 °
Zn ×1 at 0.4040 0.1686 0.4597
Zn ×1 at 0.0712 0.2182 0.7035
Zn ×1 at 0.2316 0.7031 0.0736
Cu ×1 at 0.1674 0.4569 0.3970
Cu ×1 at 0.4579 0.4001 0.1711
Cu ×1 at 0.7056 0.0751 0.2159
Cu ×1 at 0.2932 0.9086 0.7594
Cu ×1 at 0.9083 0.7622 0.3031
Cu ×1 at 0.7624 0.3004 0.9165
As ×1 at 0.9755 0.9846 0.9787
As ×1 at 0.5641 0.6200 0.8475
As ×1 at 0.6217 0.8418 0.5576
As ×1 at 0.8400 0.5615 0.6156
S ×1 at 0.2202 0.1326 0.9270
S ×1 at 0.1288 0.9194 0.2141
S ×1 at 0.9250 0.2193 0.1337
S ×1 at 0.2958 0.3663 0.6150
S ×1 at 0.3661 0.6163 0.3013
S ×1 at 0.6200 0.2973 0.3623
S ×1 at 0.4514 0.8197 0.9734
S ×1 at 0.8118 0.9775 0.4433
S ×1 at 0.9743 0.4478 0.8183
S ×1 at 0.5100 0.0484 0.6649
S ×1 at 0.0463 0.6566 0.5075
S ×1 at 0.6590 0.5095 0.0514
Volume 476.9 Å³ per formula unit, formation energy -0.472 eV/atom

Cu6SbAs
Space group Ama2 (No. 40), 64 atoms in the conventional cell
Cell: a = 7.564 Å, b = 10.880 Å, c = 10.853 Å
Cu ×8 at 0.0498 0.8334 0.6698
Cu ×8 at 0.9224 0.8953 0.8934
Cu ×4 at 0.7500 0.9783 0.6958
Cu ×8 at 0.4475 0.1699 0.3334
Cu ×8 at 0.5866 0.6035 0.6001
Cu ×4 at 0.7500 0.0239 0.3121
Cu ×4 at 0.7500 0.1867 0.4763
Cu ×4 at 0.7500 0.8079 0.5233
Sb ×4 at 0.0000 0.0000 0.5006
Sb ×4 at 0.2500 0.6237 0.6222
As ×4 at 0.7500 0.7504 0.7500
As ×4 at 0.2500 0.3752 0.3768
Volume 111.6 Å³ per formula unit, formation energy 0.013 eV/atom


Relaxed crystal structure (±0.03 eV per atom)

CuAsSe
Space group Pnma (No. 62), 12 atoms in the conventional cell
Cell: a = 11.715 Å, b = 3.875 Å, c = 5.594 Å
Cu ×4 at 0.8327 0.7500 0.5814
As ×4 at 0.9847 0.7500 0.8598
Se ×4 at 0.6664 0.7500 0.8320
Volume 63.5 Å³ per formula unit, formation energy -0.61 eV per formula unit